## Crystal structures (calculated, machine-learned potential, ±5 kJ/mol per atom)

Na6HfH8S5O24
Space group P2_1 (No. 4), 88 atoms in the conventional cell
Cell: a = 8.453 Å, b = 11.115 Å, c = 10.500 Å, β = 99.04 °
Na ×2 at 0.5611 0.1795 0.9976; neighbours 6 O at 2.28–2.39 Å
Na ×2 at 0.0262 0.8113 0.4762; neighbours 7 O at 2.27–2.91 Å
Na ×2 at 0.0921 0.5246 0.0384; neighbours 6 O at 2.26–2.86 Å
Na ×2 at 0.7051 0.0314 0.4577; neighbours 7 O at 2.33–2.76 Å
Na ×2 at 0.1927 0.1779 0.7723; neighbours 7 O at 2.39–2.60 Å
Na ×2 at 0.4695 0.4343 0.2779; neighbours 6 O at 2.32–2.64 Å
Hf ×2 at 0.7174 0.4986 0.7726; neighbours 8 O at 2.08–2.31 Å
H ×2 at 0.0381 0.8425 0.1060; neighbours 1 O at 0.97 Å
H ×2 at 0.9618 0.9191 0.2065; neighbours 1 O at 0.99 Å
H ×2 at 0.5115 0.3347 0.5391; neighbours 1 O at 0.97 Å
H ×2 at 0.6534 0.7831 0.5104; neighbours 1 O at 0.97 Å
H ×2 at 0.0004 0.9615 0.6744; neighbours 1 O at 0.97 Å
H ×2 at 0.8536 0.8864 0.6731; neighbours 1 O at 0.97 Å
H ×2 at 0.7800 0.2386 0.2879; neighbours 1 O at 0.97 Å
H ×2 at 0.9207 0.1514 0.3185; neighbours 1 O at 0.97 Å
S ×2 at 0.8020 0.7306 0.8854; neighbours 4 O at 1.45–1.51 Å
S ×2 at 0.7486 0.1991 0.7248; neighbours 4 O at 1.45–1.52 Å
S ×2 at 0.7174 0.4436 0.0994; neighbours 4 O at 1.46–1.50 Å
S ×2 at 0.3397 0.4257 0.8190; neighbours 4 O at 1.45–1.51 Å
S ×2 at 0.7564 0.5528 0.5116; neighbours 4 O at 1.44–1.51 Å
O ×2 at 0.8894 0.6508 0.8036; neighbours 1 S at 1.51 Å, 1 Hf at 2.22 Å
O ×2 at 0.6461 0.6641 0.8730; neighbours 1 S at 1.50 Å, 1 Hf at 2.25 Å, 1 Na at 2.39 Å
O ×2 at 0.8869 0.7310 0.0166; neighbours 1 S at 1.45 Å, 2 Na at 2.49–2.86 Å
O ×2 at 0.7783 0.8510 0.8316; neighbours 1 S at 1.45 Å, 2 Na at 2.41–2.51 Å
O ×2 at 0.6782 0.3241 0.6972; neighbours 1 S at 1.52 Å, 1 Hf at 2.10 Å
O ×2 at 0.7568 0.1753 0.8622; neighbours 1 S at 1.46 Å, 2 Na at 2.26–2.34 Å
O ×2 at 0.6419 0.1157 0.6465; neighbours 1 S at 1.45 Å, 2 Na at 2.33–2.41 Å
O ×2 at 0.9093 0.1994 0.6894; neighbours 1 S at 1.46 Å, 2 Na at 2.27–2.43 Å
O ×2 at 0.7053 0.4312 0.9557; neighbours 1 S at 1.50 Å, 1 Hf at 2.08 Å
O ×2 at 0.6073 0.5374 0.1284; neighbours 1 S at 1.46 Å, 3 Na at 2.38–2.42 Å
O ×2 at 0.8827 0.4781 0.1505; neighbours 1 S at 1.47 Å, 2 Na at 2.33–2.48 Å
O ×2 at 0.6736 0.3274 0.1491; neighbours 1 S at 1.46 Å, 2 Na at 2.38–2.64 Å
O ×2 at 0.4619 0.4876 0.7517; neighbours 1 S at 1.51 Å, 1 Hf at 2.14 Å, 1 Na at 2.47 Å
O ×2 at 0.2990 0.5064 0.9182; neighbours 1 S at 1.46 Å, 2 Na at 2.32–2.36 Å
O ×2 at 0.1974 0.4061 0.7184; neighbours 1 S at 1.49 Å, 3 Na at 2.55–2.76 Å
O ×2 at 0.3999 0.3102 0.8689; neighbours 1 S at 1.45 Å, 2 Na at 2.28–2.39 Å
O ×2 at 0.6204 0.5735 0.5869; neighbours 1 S at 1.51 Å, 1 Hf at 2.16 Å, 1 Na at 2.76 Å
O ×2 at 0.8788 0.4987 0.6142; neighbours 1 S at 1.50 Å, 1 Hf at 2.31 Å, 1 Na at 2.48 Å
O ×2 at 0.7142 0.4675 0.4083; neighbours 1 S at 1.44 Å, 2 Na at 2.32–2.91 Å
O ×2 at 0.8079 0.6676 0.4654; neighbours 1 S at 1.46 Å, 2 Na at 2.43–2.50 Å
O ×2 at 0.9551 0.4201 0.8505; neighbours 2 H at 0.97–0.99 Å, 1 Hf at 2.22 Å, 1 Na at 2.42 Å
O ×2 at 0.5834 0.8492 0.5236; neighbours 2 H at 0.97 Å, 2 Na at 2.39–2.42 Å
O ×2 at 0.9129 0.9275 0.6145; neighbours 2 H at 0.97 Å, 2 Na at 2.27–2.49 Å
O ×2 at 0.8368 0.1892 0.3569; neighbours 2 H at 0.97 Å, 2 Na at 2.37–2.41 Å
Volume 487.1 Å³ per formula unit, formation energy -7883 kJ/mol

HfH4P2O9
Space group P2_1/c (No. 14), 64 atoms in the conventional cell
Cell: a = 8.949 Å, b = 5.179 Å, c = 16.327 Å, β = 111.73 °
Hf ×4 at 0.2403 0.7494 0.4875; neighbours 6 O at 2.04–2.07 Å
P ×4 at 0.4752 0.2420 0.6043; neighbours 4 O at 1.52–1.55 Å
P ×4 at 0.0049 0.7509 0.6135; neighbours 4 O at 1.51–1.57 Å
H ×4 at 0.4245 0.2584 0.7246; neighbours 1 O at 0.99 Å
H ×4 at 0.1614 0.6111 0.7397; neighbours 1 O at 0.98 Å
H ×4 at 0.7941 0.6234 0.7495; neighbours 1 O at 0.97 Å
H ×4 at 0.6756 0.7732 0.6723; neighbours 1 O at 0.97 Å
O ×4 at 0.6292 0.3200 0.5918; neighbours 1 P at 1.52 Å, 1 Hf at 2.07 Å
O ×4 at 0.4288 0.9675 0.5708; neighbours 1 P at 1.52 Å, 1 Hf at 2.07 Å
O ×4 at 0.3380 0.4267 0.5591; neighbours 1 P at 1.52 Å, 1 Hf at 2.04 Å
O ×4 at 0.5172 0.2532 0.7055; neighbours 1 H at 0.99 Å, 1 P at 1.55 Å
O ×4 at 0.8671 0.9417 0.5924; neighbours 1 P at 1.52 Å, 1 Hf at 2.06 Å
O ×4 at 0.9461 0.4763 0.5905; neighbours 1 P at 1.51 Å, 1 Hf at 2.05 Å
O ×4 at 0.1199 0.8290 0.5692; neighbours 1 P at 1.52 Å, 1 Hf at 2.04 Å
O ×4 at 0.0964 0.7657 0.7162; neighbours 1 H at 0.98 Å, 1 P at 1.57 Å
O ×4 at 0.7300 0.7800 0.7356; neighbours 2 H at 0.97 Å
Volume 175.8 Å³ per formula unit, formation energy -3544 kJ/mol